Relaxed crystal structure (calculated, ±5 kJ/mol per atom)

CaTcN3
Space group C2/m (No. 12), 20 atoms in the conventional cell
Cell: a = 12.145 Å, b = 3.635 Å, c = 6.425 Å, β = 105.85 °
Ca ×4; neighbours 6 N at 2.40–2.63 Å
Tc ×4; neighbours 5 N at 1.74–2.02 Å
N ×4; neighbours 1 Tc at 1.74 Å, 3 Ca at 2.40–2.63 Å
N ×4; neighbours 3 Tc at 2.01–2.02 Å, 1 Ca at 2.44 Å
N ×4; neighbours 1 N at 1.28 Å, 1 Tc at 1.99 Å, 2 Ca at 2.52 Å
Volume 68.2 Å³ per formula unit, formation energy -134 kJ/mol

---

Relaxed crystal structure (±0.03 eV per atom)

Tl2CeP5O15
Space group Cc (No. 9), 92 atoms in the conventional cell
Cell: a = 8.511 Å, b = 11.655 Å, c = 13.340 Å, β = 90.80 °
Ce ×4 at 0.4193 0.5918 0.3108; neighbours 8 O at 2.38–2.57 Å
Tl ×4 at 0.4271 0.1974 0.3166; neighbours 4 O at 2.72–3.09 Å
Tl ×4 at 0.5890 0.1123 0.6193; neighbours 6 O at 2.64–3.09 Å
P ×4 at 0.7172 0.8030 0.5751; neighbours 4 O at 1.47–1.61 Å
P ×4 at 0.2286 0.9227 0.6177; neighbours 4 O at 1.48–1.60 Å
P ×4 at 0.4975 0.6052 0.5890; neighbours 4 O at 1.49–1.58 Å
P ×4 at 0.2457 0.8748 0.4016; neighbours 4 O at 1.48–1.60 Å
P ×4 at 0.5870 0.1104 0.8887; neighbours 4 O at 1.49–1.60 Å
O ×4 at 0.1584 0.9613 0.0759; neighbours 2 P at 1.58 Å
O ×4 at 0.5604 0.7324 0.5978; neighbours 2 P at 1.58–1.60 Å
O ×4 at 0.1250 0.9595 0.3703; neighbours 1 P at 1.48 Å, 1 Ce at 2.46 Å
O ×4 at 0.7573 0.8655 0.6686; neighbours 1 P at 1.48 Å, 1 Ce at 2.38 Å
O ×4 at 0.6167 0.3642 0.6857; neighbours 1 P at 1.49 Å, 1 Ce at 2.44 Å, 1 Tl at 3.07 Å
O ×4 at 0.6778 0.9756 0.3310; neighbours 1 P at 1.49 Å, 1 Ce at 2.48 Å, 1 Tl at 3.09 Å
O ×4 at 0.3894 0.9451 0.6564; neighbours 1 P at 1.48 Å, 2 Tl at 2.64–2.72 Å
O ×4 at 0.6438 0.1006 0.0019; neighbours 2 P at 1.58–1.61 Å, 1 Tl at 2.97 Å
O ×4 at 0.5832 0.7682 0.3549; neighbours 1 P at 1.49 Å, 1 Ce at 2.55 Å, 1 Tl at 3.09 Å
O ×4 at 0.2339 0.8463 0.5181; neighbours 2 P at 1.59 Å
O ×4 at 0.2500 0.7621 0.3497; neighbours 1 P at 1.49 Å, 1 Ce at 2.51 Å, 1 Tl at 2.88 Å
O ×4 at 0.4117 0.9394 0.3941; neighbours 2 P at 1.60 Å
O ×4 at 0.4248 0.5772 0.6868; neighbours 1 P at 1.49 Å, 1 Ce at 2.57 Å, 1 Tl at 3.01 Å
O ×4 at 0.9006 0.9073 0.9960; neighbours 1 P at 1.49 Å, 1 Ce at 2.48 Å
O ×4 at 0.3366 0.2343 0.5232; neighbours 1 P at 1.47 Å, 2 Tl at 2.86–2.90 Å
Volume 330.8 Å³ per formula unit, formation energy −57.58 eV per formula unit